Crystal structures (computed, from a machine-learned potential, ±0.05 eV/atom)

### Li2V2SiGeO10
Space group Pm (No. 6), 16 atoms in the conventional cell
Cell: a = 4.587 Å, b = 6.263 Å, c = 6.397 Å, β = 93.41 °
Li ×2 at 0.9991 0.7582 0.5067; neighbours 6 O at 1.96–2.37 Å
V ×1 at 0.6107 0.5000 0.7523; neighbours 5 O at 1.60–2.00 Å
V ×1 at 0.3896 0.0000 0.2411; neighbours 5 O at 1.60–2.08 Å
Si ×1 at 0.5125 0.0000 0.7417; neighbours 4 O at 1.62–1.64 Å
Ge ×1 at 0.4875 0.5000 0.2538; neighbours 4 O at 1.73 Å
O ×1 at 0.3528 0.0000 0.9641; neighbours 1 Si at 1.64 Å, 1 V at 1.77 Å
O ×1 at 0.2632 0.5000 0.7131; neighbours 1 V at 1.60 Å, 2 Li at 2.37 Å
O ×2 at 0.7168 0.2118 0.7296; neighbours 1 Si at 1.63 Å, 1 V at 1.88 Å, 1 Li at 1.99 Å
O ×1 at 0.2669 0.0000 0.5496; neighbours 1 Si at 1.62 Å, 2 Li at 1.96 Å, 1 V at 2.08 Å
O ×1 at 0.7484 0.5000 0.4616; neighbours 1 Ge at 1.73 Å, 2 Li at 2.00 Å, 1 V at 2.00 Å
O ×2 at 0.2606 0.7225 0.2654; neighbours 1 Ge at 1.74 Å, 1 V at 1.85 Å, 1 Li at 2.02 Å
O ×1 at 0.7356 0.0000 0.2927; neighbours 1 V at 1.60 Å, 2 Li at 2.33 Å
O ×1 at 0.6799 0.5000 0.0266; neighbours 1 Ge at 1.74 Å, 1 V at 1.76 Å
Volume 183.5 Å³ per formula unit, formation energy -2.435 eV/atom

### NaC2N3
Space group P2_1/c (No. 14), 24 atoms in the conventional cell
Cell: a = 3.497 Å, b = 14.919 Å, c = 6.856 Å, β = 112.69 °
Na ×4 at 0.6292 0.9120 0.3585; neighbours 6 N at 2.42–2.52 Å
C ×4 at 0.9037 0.0823 0.1561; neighbours 2 N at 1.17–1.30 Å
C ×4 at 0.7699 0.2258 0.0461; neighbours 2 N at 1.17–1.31 Å
N ×4 at 0.0752 0.0243 0.2721; neighbours 1 C at 1.17 Å, 3 Na at 2.45–2.52 Å
N ×4 at 0.8146 0.3035 0.0573; neighbours 1 C at 1.17 Å, 2 Na at 2.42–2.46 Å
N ×4 at 0.3106 0.6402 0.4857; neighbours 2 C at 1.30 Å, 1 Na at 2.49 Å
Volume 82.5 Å³ per formula unit, formation energy -0.032 eV/atom

### CoFeS2
Space group P-3m1 (No. 164), 4 atoms in the conventional cell
Cell: a = 3.387 Å, c = 5.500 Å
Fe ×1 at 0.0000 0.0000 0.5000; neighbours 6 S at 2.45 Å
Co ×1 at 0.0000 0.0000 0.0000; neighbours 6 S at 2.33 Å
S ×2 at 0.3333 0.6667 0.2314; neighbours 3 Co at 2.33 Å, 3 Fe at 2.45 Å
Volume 54.7 Å³ per formula unit, formation energy -0.444 eV/atom

### CsCdI3O
Space group Pc (No. 7), 24 atoms in the conventional cell
Cell: a = 8.116 Å, b = 7.692 Å, c = 14.658 Å, β = 92.96 °
Cs ×2 at 0.9654 0.6788 0.7123
Cs ×2 at 0.3877 0.4311 0.8784
Cd ×2 at 0.9403 0.1671 0.5673
Cd ×2 at 0.4671 0.0694 0.6211
I ×2 at 0.9459 0.1790 0.7565
I ×2 at 0.9368 0.4586 0.4656
I ×2 at 0.1959 0.9361 0.5210
I ×2 at 0.7039 0.9076 0.5176
I ×2 at 0.4683 0.9096 0.7943
I ×2 at 0.4909 0.4219 0.6269
O ×2 at 0.2891 0.7493 0.7828
O ×2 at 0.7156 0.4132 0.7848
Volume 228.5 Å³ per formula unit, formation energy -0.734 eV/atom

### NaMg14Co
Space group P-6m2 (No. 187), 16 atoms in the conventional cell
Cell: a = 6.323 Å, c = 10.119 Å
Na ×1 at 0.0000 0.0000 0.5000
Mg ×3 at 0.9932 0.4966 0.0000
Mg ×3 at 0.0063 0.5031 0.5000
Mg ×6 at 0.1619 0.8381 0.2326
Mg ×2 at 0.6667 0.3333 0.2564
Co ×1 at 0.0000 0.0000 0.0000
Volume 350.3 Å³ per formula unit, formation energy 0.088 eV/atom
Same arrangement of atoms: Mg14LaNi, SrMg14Cd, Mg14ZrBi, Mg14WNi